Relaxed crystal structures (computed, from a machine-learned potential, ±5 kJ/mol per atom)

### K2Cd2CuS2O2
Space group I4/mmm (No. 139), 18 atoms in the conventional cell
Cell: a = 4.090 Å, c = 21.752 Å
K ×4 at 0.5000 0.5000 0.0738
Cd ×4 at 0.5000 0.0000 0.2500
Cu ×2 at 0.0000 0.0000 0.0000
S ×4 at 0.5000 0.5000 0.3234
O ×4 at 0.5000 0.0000 0.0000
Volume 181.9 Å³ per formula unit, formation energy -664 kJ/mol

---

### LiCuCd2
Space group Fm-3m (No. 225), 16 atoms in the conventional cell
Cell: a = 6.360 Å
Li ×4 at 0.5000 0.0000 0.5000
Cd ×8 at 0.7500 0.2500 0.2500
Cu ×4 at 0.0000 0.5000 0.0000
Volume 64.3 Å³ per formula unit, formation energy -61 kJ/mol
Same arrangement of atoms: TiCr2Re, MnPd2Ga, Hf2TcFe, Mn2ReAl

---

### MgCd2Cu4O6
Space group Pm (No. 6), 13 atoms in the conventional cell
Cell: a = 3.667 Å, b = 4.189 Å, c = 10.423 Å, β = 99.77 °
Mg ×1 at 0.1437 0.5000 0.3433
Cd ×1 at 0.4785 0.0000 0.2008
Cd ×1 at 0.4483 0.5000 0.7810
Cu ×1 at 0.2206 0.0000 0.5502
Cu ×1 at 0.0305 0.0000 0.8951
Cu ×1 at 0.8413 0.5000 0.0700
Cu ×1 at 0.7594 0.5000 0.5592
O ×1 at 0.2543 0.0000 0.7401
O ×1 at 0.8976 0.0000 0.0634
O ×1 at 0.1510 0.0000 0.3637
O ×1 at 0.6296 0.5000 0.2357
O ×1 at 0.2539 0.5000 0.5446
O ×1 at 0.9985 0.5000 0.9029
Volume 157.8 Å³ per formula unit, formation energy -1344 kJ/mol

---

### Mg6CdCuO8
Space group P4/mmm (No. 123), 16 atoms in the conventional cell
Cell: a = 4.311 Å, c = 8.432 Å
Mg ×1 at 0.0000 0.0000 0.0000
Mg ×1 at 0.0000 0.0000 0.5000
Mg ×4 at 0.5000 0.0000 0.2416
Cd ×1 at 0.5000 0.5000 0.5000
Cu ×1 at 0.5000 0.5000 0.0000
O ×2 at 0.5000 0.5000 0.2313
O ×2 at 0.0000 0.0000 0.2506
O ×2 at 0.5000 0.0000 0.0000
O ×2 at 0.5000 0.0000 0.5000
Volume 156.7 Å³ per formula unit, formation energy -3906 kJ/mol
Same arrangement of atoms: Mg6NiMnO8, Mg6NiFeO8, CaMg6NiO8, Mg6YMnO8

---

### Mg14CdCuO16
Space group Pmmm (No. 47), 32 atoms in the conventional cell
Cell: a = 4.236 Å, b = 8.402 Å, c = 8.516 Å
Mg ×1 at 0.0000 0.0000 0.5000
Mg ×1 at 0.0000 0.5000 0.0000
Mg ×2 at 0.5000 0.2534 0.5000
Mg ×2 at 0.5000 0.2552 0.0000
Mg ×2 at 0.5000 0.5000 0.2494
Mg ×2 at 0.5000 0.0000 0.2555
Mg ×4 at 0.0000 0.2546 0.2512
Cd ×1 at 0.0000 0.0000 0.0000
Cu ×1 at 0.0000 0.5000 0.5000
O ×2 at 0.0000 0.5000 0.2427
O ×2 at 0.0000 0.0000 0.2664
O ×4 at 0.5000 0.2495 0.2503
O ×1 at 0.5000 0.5000 0.5000
O ×1 at 0.5000 0.0000 0.5000
O ×1 at 0.5000 0.5000 0.0000
O ×1 at 0.5000 0.0000 0.0000
O ×2 at 0.0000 0.2589 0.5000
O ×2 at 0.0000 0.2627 0.0000
Volume 303.1 Å³ per formula unit, formation energy -8726 kJ/mol

---

### Mg3Cd2Cu3PbV6O24
Space group P1 (No. 1), 39 atoms in the conventional cell
Cell: a = 6.865 Å, b = 8.867 Å, c = 8.914 Å, α = 91.67 °, β = 105.34 °, γ = 105.84 °
Mg ×1 at 0.1317 0.0578 0.3813
Mg ×1 at 0.6159 0.3721 0.0546
Mg ×1 at 0.8793 0.9443 0.6307
V ×1 at 0.8735 0.6526 0.8764
V ×1 at 0.6324 0.1264 0.3501
V ×1 at 0.1256 0.3490 0.1232
V ×1 at 0.3682 0.8677 0.6555
V ×1 at 0.7503 0.7224 0.2836
V ×1 at 0.2513 0.2795 0.7139
Cd ×1 at 0.2526 0.7499 0.2536
Cd ×1 at 0.7503 0.2659 0.7348
Cu ×1 at 0.2507 0.4862 0.5058
Cu ×1 at 0.7518 0.5161 0.4867
Cu ×1 at 0.3509 0.6090 0.9348
Pb ×1 at 0.7401 0.9789 0.0035
O ×1 at 0.1100 0.6507 0.0031
O ×1 at 0.3942 0.0038 0.3572
O ×1 at 0.8789 0.3287 0.0002
O ×1 at 0.6158 0.9963 0.6789
O ×1 at 0.6780 0.5933 0.9640
O ×1 at 0.8287 0.0369 0.4085
O ×1 at 0.3235 0.4110 0.0299
O ×1 at 0.1748 0.9591 0.6011
O ×1 at 0.7578 0.7365 0.4798
O ×1 at 0.7342 0.5243 0.2639
O ×1 at 0.2497 0.2661 0.5182
O ×1 at 0.2591 0.4765 0.7241
O ×1 at 0.8865 0.8401 0.8335
O ×1 at 0.6143 0.1732 0.1664
O ×1 at 0.1117 0.1691 0.1812
O ×1 at 0.3898 0.8037 0.8374
O ×1 at 0.9700 0.8406 0.2432
O ×1 at 0.5396 0.7678 0.1653
O ×1 at 0.0247 0.1682 0.7464
O ×1 at 0.4733 0.2494 0.8319
O ×1 at 0.8143 0.5260 0.7078
O ×1 at 0.7001 0.2955 0.4786
O ×1 at 0.1870 0.4838 0.2856
O ×1 at 0.3093 0.7103 0.5166
Volume 500.4 Å³ per formula unit, formation energy -8037 kJ/mol

---

### NaCdCuSe2
Space group P2_1/m (No. 11), 20 atoms in the conventional cell
Cell: a = 7.300 Å, b = 4.136 Å, c = 15.250 Å, β = 102.37 °
Na ×2 at 0.7290 0.2500 0.9978
Na ×2 at 0.2449 0.2500 0.5133
Cd ×2 at 0.5256 0.2500 0.2035
Cd ×2 at 0.0955 0.2500 0.2862
Cu ×2 at 0.0240 0.2500 0.8618
Cu ×2 at 0.6470 0.2500 0.6275
Se ×2 at 0.6441 0.7500 0.1251
Se ×2 at 0.0249 0.7500 0.3769
Se ×2 at 0.1387 0.2500 0.1209
Se ×2 at 0.5212 0.2500 0.3736
Volume 112.4 Å³ per formula unit, formation energy -359 kJ/mol

---

### CdCu2O3
Space group Pmmn (No. 59), 12 atoms in the conventional cell, origin choice 2
Cell: a = 3.977 Å, b = 9.890 Å, c = 3.490 Å
Cd ×2 at 0.7500 0.7500 0.8105
Cu ×4 at 0.7500 0.0833 0.6692
O ×2 at 0.7500 0.2500 0.9459
O ×4 at 0.7500 0.5792 0.3693
Volume 68.6 Å³ per formula unit, formation energy -550 kJ/mol